## Crystal structures (computed, ±0.03 eV/atom)

In2PO5
Space group P-1 (No. 2), 16 atoms in the conventional cell
Cell: a = 5.211 Å, b = 6.317 Å, c = 6.772 Å, α = 107.58 °, β = 109.23 °, γ = 95.82 °
In ×2 at 0.5682 0.7887 0.0115
In ×2 at 0.1671 0.6310 0.2703
P ×2 at 0.1658 0.1800 0.3953
O ×2 at 0.3984 0.1922 0.6112
O ×2 at 0.9197 0.2674 0.4365
O ×2 at 0.2943 0.3257 0.2892
O ×2 at 0.0555 0.9351 0.2230
O ×2 at 0.2444 0.5138 0.9633
Volume 97.8 Å³ per formula unit, formation energy −2.190 eV/atom

---

Zn2Mn3As2O12
Space group P-1 (No. 2), 19 atoms in the conventional cell
Cell: a = 2.948 Å, b = 7.381 Å, c = 11.153 Å, α = 89.19 °, β = 89.15 °, γ = 87.58 °
Mn ×1 at 0.0000 0.0000 0.0000
Mn ×2 at 0.4826 0.2719 0.8224
Zn ×2 at 0.8520 0.3548 0.5618
As ×2 at 0.4743 0.2354 0.2255
O ×2 at 0.4797 0.4390 0.1719
O ×2 at 0.9759 0.1737 0.3033
O ×2 at 0.9797 0.2330 0.9338
O ×2 at 0.6331 0.6244 0.5506
O ×2 at 0.5081 0.9326 0.8778
O ×2 at 0.9866 0.2567 0.7134
Volume 242.4 Å³ per formula unit, formation energy −1.475 eV/atom